Lowest-energy products of mixtures of solids, 0 K (computed)

4 WF6 + 9 Sn ⟶ 4 W + 3 Sn3F8
Formation energies (kJ/mol): WF6 -1794.39; Sn 0.00; W 0.00; Sn3F8 -2690.71.
ΔE = 4×(0.00) + 3×(-2690.71) − 4×(-1794.39) − 9×(0.00) ≈ -895 ± 70 kJ/mol

MnTe + Er2Te3: no products of lower energy found

GeCl4 + 2 In ⟶ Ge + 2 InCl2
Formation energies (kJ/mol): GeCl4 -547.4; In 0.0; Ge 0.0; InCl2 -350.8.
ΔE = 1×(0.0) + 2×(-350.8) − 1×(-547.4) − 2×(0.0) ≈ -154 ± 13 kJ/mol

AgI + EuI2: no products of lower energy found

La2Te3 + Pr2Te3: no products of lower energy found

BeSe + Y2Se3: no products of lower energy found

7 Lu2Te3 + 14 Nd ⟶ Lu11Te4 + 3 LuTe + 14 NdTe
Formation energies (kJ/mol): Lu2Te3 -761.1; Nd 0.0; Lu11Te4 -1093.6; LuTe -258.7; NdTe -326.5.
ΔE = 1×(-1093.6) + 3×(-258.7) + 14×(-326.5) − 7×(-761.1) − 14×(0.0) ≈ -1113 ± 150 kJ/mol

CsBr + HBr: no products of lower energy found

4 CeSe2 + Re ⟶ 2 Ce2Se3 + ReSe2
Formation energies (kJ/mol): CeSe2 -568.8; Re 0.0; Ce2Se3 -1085.3; ReSe2 -129.6.
ΔE = 2×(-1085.3) + 1×(-129.6) − 4×(-568.8) − 1×(0.0) ≈ -25 ± 50 kJ/mol

3 PuO2 + 4 Er ⟶ 3 Pu + 2 Er2O3
Formation energies (kJ/mol): PuO2 -1044.06; Er 0.00; Pu 0.00; Er2O3 -1899.40.
ΔE = 3×(0.00) + 2×(-1899.40) − 3×(-1044.06) − 4×(0.00) ≈ -667 ± 20 kJ/mol